## Crystal structures (computed, ±0.05 eV per atom)

Ce2O3
Space group C2/m (No. 12), 30 atoms in the conventional cell
Cell: a = 14.352 Å, b = 3.723 Å, c = 9.018 Å, β = 99.73 °
Ce ×4 at 0.8651 0.5000 0.0090
Ce ×4 at 0.8106 0.5000 0.3613
Ce ×4 at 0.5341 0.5000 0.3116
O ×4 at 0.7999 0.0000 0.8700
O ×4 at 0.6295 0.5000 0.7889
O ×4 at 0.5250 0.0000 0.1565
O ×4 at 0.6754 0.5000 0.4753
O ×2 at 0.5000 0.0000 0.5000
Volume 79.2 Å³ per formula unit, formation energy -18.72 eV per formula unit

SrCa7Mn7TiO20
Space group P1 (No. 1), 144 atoms in the conventional cell
Cell: a = 10.902 Å, b = 10.992 Å, c = 15.066 Å, α = 90.25 °, β = 90.37 °, γ = 90.60 °
Sr: neighbours 8 to 10 O at 2.36–3.31 Å
Ca: neighbours 7 to 11 O at 2.19–3.15 Å
Ti: neighbours 4 to 6 O at 1.76–2.19 Å
Mn: neighbours 4 to 6 O at 1.80–2.68 Å
O: neighbours 0 to 3 Mn at 1.80–2.68 Å, 0 to 4 Ca at 2.19–3.15 Å, 0 to 2 Sr at 2.36–3.31 Å, 0 to 2 Ti at 1.76–2.19 Å
Volume 451.3 Å³ per formula unit, formation energy -95.71 eV per formula unit

Pr2Rh3Ge5
Space group Ibam (No. 72), 40 atoms in the conventional cell
Cell: a = 10.076 Å, b = 11.975 Å, c = 5.950 Å
Pr ×8 at 0.7691 0.6339 0.5000
Ge ×4 at 0.0000 0.5000 0.2500
Ge ×8 at 0.0000 0.2221 0.7500
Ge ×8 at 0.3389 0.4011 0.0000
Rh ×8 at 0.1062 0.3596 0.0000
Rh ×4 at 0.0000 0.0000 0.7500
Volume 179.5 Å³ per formula unit, formation energy -9.06 eV per formula unit

Mn12O7F17
Space group P1 (No. 1), 36 atoms in the conventional cell
Cell: a = 5.168 Å, b = 5.472 Å, c = 14.702 Å, α = 97.13 °, β = 91.00 °, γ = 90.46 °
Mn ×1 at 0.1237 0.9447 0.0061
Mn ×1 at 0.9933 0.6380 0.8212
Mn ×1 at 0.0014 0.1292 0.6682
Mn ×1 at 0.9692 0.5854 0.4904
Mn ×1 at 0.0114 0.0962 0.3323
Mn ×1 at 0.0156 0.4928 0.1684
Mn ×1 at 0.5073 0.9840 0.8378
Mn ×1 at 0.4225 0.4933 0.9959
Mn ×1 at 0.4668 0.3975 0.3404
Mn ×1 at 0.4913 0.9176 0.4934
Mn ×1 at 0.4891 0.4596 0.6753
Mn ×1 at 0.5116 0.9194 0.1722
O ×1 at 0.2237 0.6975 0.0781
O ×1 at 0.2879 0.1552 0.2605
O ×1 at 0.2815 0.7231 0.9134
O ×1 at 0.1835 0.4348 0.7412
O ×1 at 0.1563 0.3575 0.4115
O ×1 at 0.6631 0.6038 0.4262
O ×1 at 0.6791 0.6695 0.7563
F ×1 at 0.1606 0.9307 0.7628
F ×1 at 0.1605 0.2112 0.9321
F ×1 at 0.1497 0.8599 0.4205
F ×1 at 0.3306 0.1825 0.5893
F ×1 at 0.4267 0.1890 0.0734
F ×1 at 0.3426 0.6375 0.2495
F ×1 at 0.2785 0.6580 0.5702
F ×1 at 0.7077 0.6237 0.0860
F ×1 at 0.6413 0.3255 0.9117
F ×1 at 0.7866 0.3926 0.5929
F ×1 at 0.7675 0.3374 0.2591
F ×1 at 0.8316 0.8716 0.5701
F ×1 at 0.8060 0.8346 0.9193
F ×1 at 0.8581 0.8438 0.2451
F ×1 at 0.6865 0.1087 0.3998
F ×1 at 0.9338 0.1337 0.0968
F ×1 at 0.6536 0.1606 0.7327
Volume 412.5 Å³ per formula unit, formation energy -92.12 eV per formula unit

Ce3MnAlS7
Space group P6_3 (No. 173), 24 atoms in the conventional cell
Cell: a = 10.079 Å, c = 5.975 Å
Ce ×6 at 0.3749 0.2364 0.7466
Mn ×2 at 0.0000 0.0000 0.5242
Al ×2 at 0.6667 0.3333 0.1665
S ×2 at 0.6667 0.3333 0.5351
S ×6 at 0.2398 0.1501 0.2819
S ×6 at 0.5175 0.1001 0.0184
Volume 262.8 Å³ per formula unit, formation energy -24.49 eV per formula unit
Same arrangement of atoms: La3AlFeS7, La3GaFeS7, NaSm3GeS7, Sm3GaFeS7

Li2VPO4F
Space group C2 (No. 5), 36 atoms in the conventional cell
Cell: a = 7.195 Å, b = 7.919 Å, c = 7.240 Å, β = 116.85 °
Li ×4 at 0.8135 0.7119 0.8177
Li ×4 at 0.8756 0.3470 0.5934
V ×4 at 0.9997 0.0001 0.7508
P ×2 at 0.0000 0.3556 0.0000
P ×2 at 0.0000 0.6467 0.5000
O ×4 at 0.0898 0.7622 0.3896
O ×4 at 0.9247 0.2450 0.1265
O ×4 at 0.8265 0.5268 0.3588
O ×4 at 0.8240 0.4660 0.8419
F ×2 at 0.0000 0.1417 0.5000
F ×2 at 0.0000 0.8678 0.0000
Volume 92.0 Å³ per formula unit, formation energy -24.00 eV per formula unit

* * *

## Crystal structures (±6 kJ/mol per atom)

NiPr3AlS7
Space group P6_3 (No. 173), 24 atoms in the conventional cell
Cell: a = 9.855 Å, c = 6.042 Å
Pr ×6 at 0.1480 0.3743 0.7358; neighbours 8 S at 2.82–3.62 Å
Al ×2 at 0.3333 0.6667 0.1587; neighbours 4 S at 2.20–2.24 Å
Ni ×2 at 0.0000 0.0000 0.5390; neighbours 6 S at 2.45–2.52 Å
S ×6 at 0.0927 0.2298 0.2993; neighbours 2 Ni at 2.45–2.52 Å, 4 Pr at 2.82–3.62 Å
S ×6 at 0.4263 0.5205 0.0125; neighbours 1 Al at 2.24 Å, 3 Pr at 2.82–3.00 Å
S ×2 at 0.3333 0.6667 0.5235; neighbours 1 Al at 2.20 Å, 3 Pr at 2.83 Å
Volume 254.1 Å³ per formula unit, formation energy -2195 kJ/mol
Same arrangement of atoms: Dy3MnAlS7, Dy3GaFeS7, Gd3AlVS7, BeDy3CrS7

---

Y6CoNi
Space group Pmc2_1 (No. 26), 16 atoms in the conventional cell
Cell: a = 9.499 Å, b = 6.342 Å, c = 6.943 Å
Y ×4 at 0.8183 0.0700 0.6778; neighbours 2 Co at 2.79–2.88 Å, 1 Ni at 3.40 Å, 11 Y at 3.45–3.97 Å
Y ×4 at 0.3143 0.4270 0.3217; neighbours 2 Ni at 2.78–2.87 Å, 1 Co at 3.32 Å, 11 Y at 3.53–3.96 Å
Y ×2 at 0.0000 0.6136 0.5396; neighbours 3 Co at 2.67–3.93 Å, 12 Y at 3.50–3.97 Å
Y ×2 at 0.5000 0.8892 0.4630; neighbours 3 Ni at 2.74–3.86 Å, 12 Y at 3.56–3.96 Å
Co ×2 at 0.0000 0.7893 0.8897; neighbours 9 Y at 2.67–3.93 Å
Ni ×2 at 0.5000 0.6985 0.1087; neighbours 9 Y at 2.74–3.86 Å
Volume 209.1 Å³ per formula unit, formation energy -137 kJ/mol

---

U6Pt30Si19
Space group P-3 (No. 147), 55 atoms in the conventional cell
Cell: a = 15.931 Å, c = 3.932 Å
U ×6 at 0.0979 0.7043 0.2484; neighbours 12 Pt at 3.07–3.61 Å, 6 Si at 3.07–3.10 Å, 2 U at 3.93 Å
Si ×6 at 0.3730 0.9385 0.2496; neighbours 7 Pt at 2.37–2.60 Å, 2 U at 3.09 Å
Si ×6 at 0.6821 0.4485 0.2520; neighbours 6 Pt at 2.38–2.61 Å, 2 U at 3.07 Å
Si ×6 at 0.8639 0.7438 0.2540; neighbours 7 Pt at 2.38–2.62 Å, 2 U at 3.09 Å
Si ×1 at 0.0000 0.0000 0.5000; neighbours 6 Pt at 2.42 Å
Pt ×6 at 0.3445 0.7741 0.2479; neighbours 5 Si at 2.43–2.61 Å, 6 Pt at 2.82–2.96 Å, 2 U at 3.51–3.61 Å
Pt ×6 at 0.5429 0.4675 0.2504; neighbours 4 Si at 2.38–2.55 Å, 5 Pt at 2.87–2.96 Å, 3 U at 3.11–3.50 Å
Pt ×6 at 0.2365 0.9603 0.2494; neighbours 4 Si at 2.37–2.62 Å, 5 Pt at 2.84–2.93 Å, 3 U at 3.07–3.54 Å
Pt ×6 at 0.0283 0.8783 0.2404; neighbours 4 Si at 2.42–2.55 Å, 7 Pt at 2.88–3.00 Å, 1 U at 3.46 Å
Pt ×6 at 0.8437 0.5850 0.2521; neighbours 4 Si at 2.38–2.60 Å, 5 Pt at 2.84–2.91 Å, 3 U at 3.11–3.51 Å
Volume 864.3 Å³ per formula unit, formation energy -4107 kJ/mol
Same arrangement of atoms: Eu6Rh30P19, Sr6Rh30As19

---

Li3AlN2
Space group Ia-3 (No. 206), 96 atoms in the conventional cell
Cell: a = 9.413 Å
Li ×48 at 0.1387 0.3741 0.9014; neighbours 4 N at 2.05–2.15 Å
Al ×16 at 0.6345 0.6345 0.6345; neighbours 4 N at 1.88–1.92 Å
N ×24 at 0.0329 0.5000 0.7500; neighbours 2 Al at 1.92 Å, 6 Li at 2.05–2.15 Å
N ×8 at 0.2500 0.2500 0.7500; neighbours 2 Al at 1.88 Å, 6 Li at 2.12 Å
Volume 52.1 Å³ per formula unit, formation energy -569 kJ/mol
Same arrangement of atoms: Na3InN2, Li3VN2, Li3RuN2, Li3GaN2

---

Tm2Mn12InSn11
Space group P-6m2 (No. 187), 26 atoms in the conventional cell
Cell: a = 5.464 Å, c = 17.982 Å
Tm ×2 at 0.3333 0.6667 0.7500; neighbours 8 Sn at 3.01–3.15 Å, 12 Mn at 3.51–3.53 Å
Mn ×6 at 0.8336 0.6672 0.6278; neighbours 5 Sn at 2.72–2.85 Å, 4 Mn at 2.73 Å, 1 In at 2.79 Å, 2 Tm at 3.51 Å
Mn ×6 at 0.8333 0.6665 0.1255; neighbours 6 Sn at 2.72–2.84 Å, 4 Mn at 2.73 Å, 2 Tm at 3.53 Å
In ×1 at 0.6667 0.3333 0.5000; neighbours 6 Mn at 2.79 Å, 9 Sn at 3.15–3.48 Å
Sn ×2 at 0.6667 0.3333 0.2487; neighbours 6 Mn at 2.72 Å, 3 Sn at 3.15 Å, 3 Tm at 3.15 Å
Sn ×2 at 0.0000 0.0000 0.7514; neighbours 6 Mn at 2.72 Å, 3 Sn at 3.15 Å, 3 Tm at 3.15 Å
Sn ×2 at 0.3333 0.6667 0.5823; neighbours 6 Mn at 2.85 Å, 1 Sn at 2.96 Å, 1 Tm at 3.02 Å, 3 In at 3.48 Å
Sn ×2 at 0.3333 0.6667 0.0824; neighbours 6 Mn at 2.84 Å, 1 Sn at 2.96 Å, 1 Tm at 3.01 Å
Sn ×1 at 0.6667 0.3333 0.0000; neighbours 6 Mn at 2.75 Å, 3 Sn at 3.15 Å
Sn ×1 at 0.0000 0.0000 0.5000; neighbours 6 Mn at 2.79 Å, 3 In at 3.15 Å
Sn ×1 at 0.0000 0.0000 0.0000; neighbours 6 Mn at 2.75 Å, 3 Sn at 3.15 Å
Volume 465.0 Å³ per formula unit, formation energy -573 kJ/mol

---

Na2MgGe3P4S2O24
Space group P1 (No. 1), 108 atoms in the conventional cell
Cell: a = 8.107 Å, b = 8.114 Å, c = 21.598 Å, α = 89.71 °, β = 89.97 °, γ = 60.04 °
Na: neighbours 6 to 8 O at 2.28–3.03 Å
Mg: neighbours 6 O at 1.95–2.15 Å
Ge: neighbours 6 O at 1.79–2.11 Å
P: neighbours 4 O at 1.47–1.56 Å
S: neighbours 4 O at 1.43–1.51 Å
O: neighbours 0 to 1 S at 1.43–1.51 Å, 0 to 1 Ge at 1.79–2.11 Å, 0 to 1 P at 1.47–1.56 Å, 0 to 1 Mg at 1.95–2.15 Å, 0 to 1 Na at 2.28–3.03 Å
Volume 410.3 Å³ per formula unit, formation energy -7695 kJ/mol

---

Ti2MoAl
Space group Fm-3m (No. 225), 16 atoms in the conventional cell
Cell: a = 6.333 Å
Ti ×8 at 0.2500 0.7500 0.7500; neighbours 4 Mo at 2.74 Å, 4 Al at 2.74 Å, 6 Ti at 3.17 Å
Al ×4 at 0.5000 0.0000 0.0000; neighbours 8 Ti at 2.74 Å, 6 Mo at 3.17 Å
Mo ×4 at 0.5000 0.0000 0.5000; neighbours 8 Ti at 2.74 Å, 6 Al at 3.17 Å
Volume 63.5 Å³ per formula unit, formation energy -111 kJ/mol
Same arrangement of atoms: TaNbTc2, MnTc2Si, MgTm2Os, Pd2CdIn

---

LiFe2OF3
Space group Pnma (No. 62), 28 atoms in the conventional cell
Cell: a = 10.562 Å, b = 6.012 Å, c = 4.851 Å
Li ×4 at 0.9073 0.2500 0.9494; neighbours 3 F at 1.80–1.86 Å, 1 O at 1.93 Å
Fe ×4 at 0.5000 0.5000 0.0000; neighbours 2 O at 1.98 Å, 4 F at 2.16–2.20 Å
Fe ×4 at 0.7884 0.7500 0.0482; neighbours 1 O at 1.93 Å, 5 F at 2.11–2.19 Å
O ×4 at 0.0600 0.2500 0.7307; neighbours 3 Fe at 1.93–1.98 Å, 1 Li at 1.93 Å
F ×8 at 0.8321 0.4881 0.7689; neighbours 1 Li at 1.86 Å, 3 Fe at 2.13–2.20 Å
F ×4 at 0.6199 0.7500 0.8147; neighbours 1 Li at 1.80 Å, 3 Fe at 2.11–2.16 Å
Volume 77.0 Å³ per formula unit, formation energy -1560 kJ/mol